# Crystal structures of MgVO2 (calculated, ±3 kJ/mol)

a) C2/m, 42.3 Å³ per formula unit, relative energy 59.7 kJ/mol
   Mg: 5 O at 2.00–2.12 Å
   Mg: 4 O at 2.04–2.09 Å
   V: 6 O at 1.94–2.21 Å
   V: 6 O at 2.11–2.24 Å
   O: 3 V at 1.94–2.11 Å, 1 Mg at 2.00 Å
   O: 3 V at 2.00–2.17 Å, 2 Mg at 2.04 Å
   O: 3 Mg at 2.09–2.12 Å, 3 V at 2.16–2.21 Å
   O: 3 Mg at 2.08–2.12 Å, 3 V at 2.18–2.24 Å

b) R3m, 38.9 Å³ per formula unit, relative energy 20.8 kJ/mol
   Mg: 6 O at 2.10–2.15 Å
   V: 6 O at 2.15 Å
   O: 3 Mg at 2.10 Å, 3 V at 2.15 Å
   O: 3 Mg at 2.15 Å, 3 V at 2.16 Å

c) C2/m, 41.5 Å³ per formula unit, relative energy 42.5 kJ/mol
   Mg: 5 O at 1.98–2.04 Å
   Mg: 5 O at 1.92–2.22 Å
   V: 5 O at 1.98–2.17 Å, 4 V at 2.77–2.79 Å
   V: 5 O at 1.92–2.19 Å, 4 V at 2.77–2.79 Å
   O: 3 V at 1.92–1.98 Å, 1 Mg at 1.98 Å
   O: 3 Mg at 1.98–2.22 Å, 3 V at 2.11–2.14 Å
   O: 3 Mg at 1.95–2.01 Å, 2 V at 2.17 Å
   O: 3 Mg at 1.92–2.04 Å, 2 V at 2.19 Å

d) C2/m, 48.8 Å³ per formula unit, relative energy 71.8 kJ/mol
   Mg: 5 O at 2.03–2.10 Å
   Mg: 4 O at 1.94–1.98 Å
   V: 4 O at 1.96–2.16 Å, 2 V at 2.87 Å
   V: 6 O at 2.06–2.18 Å, 2 V at 2.87 Å
   O: 3 V at 1.96–2.06 Å, 1 Mg at 2.07 Å
   O: 2 Mg at 1.94 Å, 3 V at 2.11–2.18 Å
   O: 3 Mg at 1.94–2.10 Å, 2 V at 2.16 Å
   O: 3 Mg at 1.98–2.03 Å, 2 V at 2.18 Å

e) P-1, 40.5 Å³ per formula unit, relative energy 0.0 kJ/mol
   Mg: 6 O at 1.97–2.23 Å
   Mg: 5 O at 1.92–2.11 Å
   V: 4 O at 2.01–2.15 Å, 5 V at 2.72–2.81 Å
   V: 5 O at 2.00–2.08 Å, 4 V at 2.72–2.78 Å
   O: 3 V at 2.08 Å, 3 Mg at 2.11–2.23 Å
   O: 3 V at 2.00 Å, 2 Mg at 2.10 Å
   O: 4 Mg at 1.98–2.00 Å, 1 V at 2.15 Å
   O: 2 Mg at 1.92–1.97 Å, 2 V at 2.00 Å


# Crystal structures of MgVO3 (±0.8 kcal/mol)

a) Pnma, 47.2 Å³ per formula unit, relative energy 9.2 kcal/mol; a = 5.136 Å, b = 7.358 Å, c = 4.993 Å
   Mg (0.556, 0.750, 0.493): 8 O at 2.01–2.59 Å
   V (0.500, 0.500, 0.000): 6 O at 1.84–1.97 Å
   O (0.059, 0.250, 0.378): 2 V at 1.96 Å, 2 Mg at 2.01–2.08 Å
   O (0.802, 0.936, 0.174): 2 V at 1.84–1.97 Å, 3 Mg at 2.07–2.59 Å
b) Cmmm, 68.0 Å³ per formula unit, relative energy 36.8 kcal/mol; a = 5.082 Å, b = 10.213 Å, c = 5.242 Å
   Mg (0.500, 0.827, 0.000): 5 O at 1.76–2.07 Å
   V (0.000, 0.826, 0.500): 5 O at 1.78–1.90 Å
   O (0.250, 0.750, 0.273): 2 V at 1.90 Å, 2 Mg at 2.07 Å
   O (0.000, 0.000, 0.500): 2 V at 1.78 Å
   O (0.500, 0.000, 0.000): 2 Mg at 1.76 Å
c) Cmcm, 69.1 Å³ per formula unit, relative energy 0.0 kcal/mol; a = 5.274 Å, b = 10.029 Å, c = 5.224 Å
   Mg (0.000, 0.427, 0.750): 5 O at 1.95–2.03 Å
   V (0.000, 0.069, 0.750): 5 O at 1.64–1.94 Å
   O (0.761, 0.000, 0.500): 2 V at 1.94 Å, 2 Mg at 2.03 Å
   O (0.000, 0.233, 0.750): 1 V at 1.64 Å, 1 Mg at 1.95 Å


# Crystal structures of MgVS2 (±0.6 kcal/mol)

A) R3m, 68.2 Å³ per formula unit, relative energy 11.3 kcal/mol
   Mg: 6 S at 2.61–2.64 Å
   V: 6 S at 2.53 Å
   S: 3 V at 2.53 Å, 3 Mg at 2.64 Å
   S: 3 V at 2.54 Å, 3 Mg at 2.61 Å
B) P-3m1, 66.8 Å³ per formula unit, relative energy 0.0 kcal/mol
   Mg: 6 S at 2.58 Å
   V: 6 S at 2.54 Å
   S: 3 V at 2.54 Å, 3 Mg at 2.58 Å
C) R3m, 76.7 Å³ per formula unit, relative energy 14.9 kcal/mol
   Mg: 4 S at 2.33–2.48 Å
   V: 6 S at 2.45–2.72 Å
   S: 1 Mg at 2.33 Å, 3 V at 2.45 Å
   S: 3 Mg at 2.48 Å, 3 V at 2.72 Å
D) R-3m, 66.9 Å³ per formula unit, relative energy 0.2 kcal/mol
   Mg: 6 S at 2.57 Å
   V: 6 S at 2.54 Å
   S: 3 V at 2.54 Å, 3 Mg at 2.57 Å
E) P4/mmm, 67.2 Å³ per formula unit, relative energy 1.3 kcal/mol
   Mg: 6 S at 2.56 Å
   V: 6 S at 2.56 Å
   S: 2 V at 2.56 Å, 4 Mg at 2.56 Å
   S: 2 Mg at 2.56 Å, 4 V at 2.56 Å